Crystal structures (computed, from a machine-learned potential, ±0.03 eV/atom)

AlSnO3
Space group P6_3/mmc (No. 194), 10 atoms in the conventional cell
Cell: a = 3.362 Å, c = 12.241 Å
Al ×2 at 0.0000 0.0000 0.0000; neighbours 6 O at 2.12 Å
Sn ×2 at 0.3333 0.6667 0.2500; neighbours 5 O at 1.94–2.21 Å
O ×4 at 0.6667 0.3333 0.9305; neighbours 3 Al at 2.12 Å, 1 Sn at 2.21 Å
O ×2 at 0.0000 0.0000 0.7500; neighbours 3 Sn at 1.94 Å
Volume 59.9 Å³ per formula unit, formation energy -1.860 eV/atom
Same arrangement of atoms: AlWO3, CoAlO3, AlTiO3, InGaO3

AlSn2O4
Space group P1 (No. 1), 14 atoms in the conventional cell
Cell: a = 5.448 Å, b = 5.490 Å, c = 7.846 Å, α = 70.33 °, β = 72.61 °, γ = 71.38 °
Al ×1 at 0.3894 0.4307 0.8828; neighbours 5 O at 1.73–2.05 Å
Al ×1 at 0.5785 0.5545 0.1157; neighbours 5 O at 1.75–1.90 Å
Sn ×1 at 0.5092 0.0003 0.6653; neighbours 4 O at 2.12–2.39 Å
Sn ×1 at 0.9582 0.9476 0.0132; neighbours 6 O at 1.93–2.36 Å
Sn ×1 at 0.9481 0.4790 0.6395; neighbours 3 O at 2.09–2.18 Å
Sn ×1 at 0.1351 0.1008 0.3049; neighbours 3 O at 2.04–2.09 Å
O ×1 at 0.1891 0.7667 0.8046; neighbours 1 Al at 1.82 Å, 2 Sn at 2.08–2.29 Å
O ×1 at 0.7488 0.7093 0.1889; neighbours 1 Al at 1.75 Å, 1 Sn at 1.93 Å
O ×1 at 0.2687 0.8338 0.1418; neighbours 1 Al at 1.90 Å, 2 Sn at 2.05–2.08 Å
O ×1 at 0.6568 0.6404 0.8547; neighbours 2 Al at 1.89–2.05 Å, 2 Sn at 2.12–2.16 Å
O ×1 at 0.2100 0.2553 0.8153; neighbours 1 Al at 1.85 Å, 3 Sn at 2.09–2.36 Å
O ×1 at 0.8421 0.2342 0.1499; neighbours 1 Al at 1.88 Å, 2 Sn at 2.03–2.09 Å
O ×1 at 0.7100 0.1925 0.8033; neighbours 1 Al at 1.89 Å, 3 Sn at 2.18–2.39 Å
O ×1 at 0.3561 0.3548 0.1202; neighbours 2 Al at 1.73–1.86 Å, 1 Sn at 2.04 Å
Volume 102.3 Å³ per formula unit, formation energy -2.098 eV/atom

AlSnO3
Space group R3m (No. 160), 15 atoms in the conventional cell
Cell: a = 5.667 Å, c = 7.243 Å
Al ×3 at 0.3333 0.6667 0.5344; neighbours 3 O at 1.84 Å
Sn ×3 at 0.3333 0.6667 0.1579; neighbours 6 O at 1.98–2.17 Å
O ×9 at 0.5179 0.0357 0.0470; neighbours 1 Al at 1.84 Å, 2 Sn at 1.98–2.17 Å
Volume 67.1 Å³ per formula unit, formation energy -1.729 eV/atom
Same arrangement of atoms: ScBiO3, NiAsO3, InBiO3

Sr2YAlSn2O7
Space group Ima2 (No. 46), 52 atoms in the conventional cell
Cell: a = 20.850 Å, b = 6.854 Å, c = 5.740 Å
Sr ×8 at 0.8376 0.4201 0.0079; neighbours 7 O at 2.32–2.98 Å
Y ×4 at 0.5000 0.5000 0.0657; neighbours 4 O at 2.17–2.30 Å
Al ×4 at 0.7500 0.8898 0.9734; neighbours 4 O at 1.78–1.83 Å
Sn ×8 at 0.9214 0.5070 0.5291; neighbours 5 O at 2.07–2.76 Å
O ×4 at 0.7500 0.6804 0.1656; neighbours 2 Al at 1.81–1.83 Å, 2 Sr at 2.71 Å
O ×8 at 0.9284 0.2652 0.1842; neighbours 2 Sn at 2.07–2.59 Å, 1 Y at 2.30 Å, 2 Sr at 2.39–2.94 Å
O ×8 at 0.9199 0.6141 0.8655; neighbours 2 Sn at 2.07–2.76 Å, 1 Y at 2.17 Å, 1 Sr at 2.32 Å
O ×8 at 0.8167 0.0472 0.0208; neighbours 1 Al at 1.78 Å, 1 Sn at 2.21 Å, 3 Sr at 2.59–2.98 Å
Volume 205.1 Å³ per formula unit, formation energy -2.631 eV/atom

AlSnW2O8
Space group P2/c (No. 13), 24 atoms in the conventional cell
Cell: a = 4.953 Å, b = 5.532 Å, c = 10.289 Å, β = 116.23 °
Al ×2 at 0.5000 0.6445 0.7500; neighbours 6 O at 1.83–2.00 Å
Sn ×2 at 0.0000 0.3632 0.7500; neighbours 6 O at 2.03–2.07 Å
W ×4 at 0.2127 0.1287 0.4953; neighbours 6 O at 1.92–2.14 Å, 1 W at 2.58 Å
O ×4 at 0.7616 0.3740 0.8676; neighbours 1 W at 1.92 Å, 1 Al at 2.00 Å, 1 Sn at 2.03 Å
O ×4 at 0.3067 0.8834 0.3882; neighbours 2 W at 1.93–2.14 Å, 1 Sn at 2.07 Å
O ×4 at 0.2878 0.6307 0.8645; neighbours 1 Al at 1.90 Å, 1 Sn at 2.03 Å, 1 W at 2.04 Å
O ×4 at 0.7784 0.8622 0.8693; neighbours 1 Al at 1.83 Å, 2 W at 1.96–2.02 Å
Volume 126.5 Å³ per formula unit, formation energy -2.287 eV/atom

SrAl2O4
Space group P6_3 (No. 173), 42 atoms in the conventional cell
Cell: a = 8.874 Å, c = 8.361 Å
Sr ×2 at 0.6667 0.3333 0.2819; neighbours 6 O at 2.44–2.71 Å
Sr ×2 at 0.6667 0.3333 0.7424; neighbours 6 O at 2.51–2.62 Å
Sr ×2 at 0.0000 0.0000 0.7610; neighbours 9 O at 2.57–2.93 Å
Al ×6 at 0.6769 0.6608 0.4470; neighbours 4 O at 1.74–1.76 Å
Al ×6 at 0.6840 0.6638 0.0544; neighbours 4 O at 1.74–1.76 Å
O ×6 at 0.5423 0.4482 0.5197; neighbours 2 Al at 1.76 Å, 2 Sr at 2.62–2.71 Å
O ×6 at 0.2081 0.7900 0.4370; neighbours 2 Al at 1.75 Å, 1 Sr at 2.51 Å
O ×6 at 0.8893 0.1194 0.5387; neighbours 2 Al at 1.74 Å, 2 Sr at 2.57–2.92 Å
O ×6 at 0.2722 0.3678 0.7511; neighbours 2 Al at 1.74 Å, 2 Sr at 2.44–2.93 Å
Volume 95.0 Å³ per formula unit, formation energy -3.467 eV/atom
Same arrangement of atoms: CaAl2O4

SrAl12O19
Space group P6_3mc (No. 186), 64 atoms in the conventional cell
Cell: a = 5.549 Å, c = 21.909 Å
Sr ×2 at 0.6667 0.3333 0.2480; neighbours 12 O at 2.70–2.78 Å
Al ×2 at 0.3333 0.6667 0.0284; neighbours 4 O at 1.78–1.81 Å
Al ×2 at 0.6667 0.3333 0.9719; neighbours 4 O at 1.80 Å
Al ×2 at 0.3333 0.6667 0.1908; neighbours 6 O at 1.87–1.97 Å
Al ×2 at 0.6667 0.3333 0.8096; neighbours 6 O at 1.87–1.95 Å
Al ×2 at 0.0000 0.0000 0.0003; neighbours 6 O at 1.86–1.88 Å
Al ×6 at 0.6617 0.8309 0.8920; neighbours 6 O at 1.80–1.98 Å
Al ×6 at 0.3351 0.1676 0.1089; neighbours 6 O at 1.81–2.00 Å
Al ×2 at 0.0000 0.0000 0.2599; neighbours 4 O at 1.75–1.98 Å
O ×2 at 0.6667 0.3333 0.0543; neighbours 4 Al at 1.80–1.99 Å
O ×2 at 0.3333 0.6667 0.9457; neighbours 4 Al at 1.81–1.97 Å
O ×6 at 0.6378 0.8189 0.2511; neighbours 3 Al at 1.75–1.97 Å, 2 Sr at 2.78 Å
O ×6 at 0.9956 0.4978 0.1483; neighbours 3 Al at 1.81–1.87 Å, 1 Sr at 2.70 Å
O ×6 at 0.0050 0.5025 0.8522; neighbours 3 Al at 1.80–1.87 Å, 1 Sr at 2.77 Å
O ×6 at 0.6893 0.8446 0.0512; neighbours 4 Al at 1.78–2.00 Å
O ×6 at 0.3091 0.1545 0.9476; neighbours 4 Al at 1.80–1.98 Å
O ×2 at 0.0000 0.0000 0.1471; neighbours 3 Al at 1.82 Å
O ×2 at 0.0000 0.0000 0.8500; neighbours 4 Al at 1.87–1.98 Å
Volume 292.1 Å³ per formula unit, formation energy -3.499 eV/atom
Same arrangement of atoms: SrGa12O19, CaAl12O19, PbAl12O19, BaGa12O19

SrAl2O4
Space group P2_1 (No. 4), 28 atoms in the conventional cell
Cell: a = 5.147 Å, b = 8.780 Å, c = 8.403 Å, β = 93.54 °
Sr ×2 at 0.1987 0.4922 0.5311; neighbours 8 O at 2.50–3.22 Å
Sr ×2 at 0.2508 0.4995 0.9901; neighbours 7 O at 2.51–3.07 Å
Al ×2 at 0.8008 0.6694 0.1800; neighbours 4 O at 1.74–1.76 Å
Al ×2 at 0.2228 0.1672 0.2086; neighbours 4 O at 1.74 Å
Al ×2 at 0.7295 0.3377 0.2997; neighbours 4 O at 1.74–1.77 Å
Al ×2 at 0.7108 0.3301 0.6902; neighbours 4 O at 1.74–1.76 Å
O ×2 at 0.6465 0.3871 0.4916; neighbours 2 Al at 1.75 Å, 2 Sr at 2.52–2.99 Å
O ×2 at 0.8826 0.7178 0.9866; neighbours 2 Al at 1.75 Å, 2 Sr at 2.58–2.69 Å
O ×2 at 0.9002 0.1638 0.7064; neighbours 2 Al at 1.76 Å, 2 Sr at 2.53–3.07 Å
O ×2 at 0.9370 0.7932 0.6704; neighbours 2 Al at 1.74–1.76 Å, 2 Sr at 2.50–3.22 Å
O ×2 at 0.8984 0.4825 0.7683; neighbours 2 Al at 1.75 Å, 2 Sr at 2.52–2.60 Å
O ×2 at 0.3431 0.9895 0.8293; neighbours 2 Al at 1.74 Å, 1 Sr at 2.51 Å
O ×2 at 0.5640 0.1701 0.2362; neighbours 2 Al at 1.76 Å, 2 Sr at 2.64–2.73 Å
O ×2 at 0.4065 0.3158 0.7680; neighbours 2 Al at 1.74 Å, 2 Sr at 2.63–2.69 Å
Volume 94.8 Å³ per formula unit, formation energy -3.473 eV/atom